Relaxed crystal structure (calculated, ±3 kJ/mol per atom)

K2EuGeSe5
Space group P2_1/c (No. 14), 36 atoms in the conventional cell
Cell: a = 11.738 Å, b = 9.894 Å, c = 8.847 Å, β = 91.20 °
K ×4 at 0.0532 0.2013 0.0355; neighbours 8 Se at 3.22–4.02 Å
K ×4 at 0.1984 0.9457 0.3750; neighbours 7 Se at 3.15–3.45 Å
Eu ×4 at 0.5165 0.7303 0.3948; neighbours 9 Se at 3.10–3.46 Å
Ge ×4 at 0.2524 0.4795 0.2920; neighbours 4 Se at 2.33–2.40 Å
Se ×4 at 0.4092 0.5662 0.6601; neighbours 1 Se at 2.43 Å, 3 Eu at 3.10–3.14 Å, 1 K at 3.15 Å
Se ×4 at 0.2873 0.2448 0.8576; neighbours 1 Ge at 2.33 Å, 2 Eu at 3.15–3.25 Å, 3 K at 3.22–3.95 Å
Se ×4 at 0.5960 0.4620 0.8638; neighbours 1 Ge at 2.35 Å, 3 Eu at 3.20–3.42 Å, 1 K at 3.31 Å
Se ×4 at 0.7534 0.1326 0.9981; neighbours 1 Ge at 2.40 Å, 1 Se at 2.43 Å, 4 K at 3.34–4.02 Å, 1 Eu at 3.46 Å
Se ×4 at 0.9316 0.0142 0.3042; neighbours 1 Ge at 2.33 Å, 6 K at 3.25–3.74 Å
Volume 256.8 Å³ per formula unit, formation energy -1049 kJ/mol

Relaxed crystal structure (±1.2 kcal/mol per atom)

### Li2EuGe
Space group Fm-3m (No. 225), 16 atoms in the conventional cell
Cell: a = 6.737 Å
Li ×8 at 0.2500 0.2500 0.2500; neighbours 4 Ge at 2.92 Å, 4 Eu at 2.92 Å
Eu ×4 at 0.5000 0.0000 0.0000; neighbours 8 Li at 2.92 Å, 6 Ge at 3.37 Å, 12 Eu at 4.76 Å
Ge ×4 at 0.0000 0.0000 0.0000; neighbours 8 Li at 2.92 Å, 6 Eu at 3.37 Å
Volume 76.4 Å³ per formula unit, formation energy −40 kcal/mol
Same arrangement of atoms: NdAu2Hg, NdAu2In